Relaxed crystal structure (calculated, ±0.05 eV/atom)

SrC7N10
Space group Pc (No. 7), 36 atoms in the conventional cell
Cell: a = 5.810 Å, b = 5.644 Å, c = 8.083 Å, β = 106.36 °
Sr ×2 at 0.9598 0.1194 0.6717; neighbours 15 N at 2.55–3.40 Å
C ×2 at 0.5390 0.9737 0.8278; neighbours 4 N at 1.41–1.51 Å
C ×2 at 0.3577 0.0297 0.0200; neighbours 4 N at 1.41–1.49 Å
C ×2 at 0.1115 0.3909 0.0738; neighbours 4 N at 1.40–1.53 Å
C ×2 at 0.6631 0.3669 0.9900; neighbours 4 N at 1.44–1.47 Å
C ×2 at 0.8420 0.6286 0.8083; neighbours 4 N at 1.38–1.57 Å
C ×2 at 0.2973 0.6235 0.8863; neighbours 4 N at 1.43–1.46 Å
C ×2 at 0.4838 0.3753 0.6865; neighbours 4 N at 1.44–1.48 Å
N ×2 at 0.7502 0.8454 0.8374; neighbours 2 C at 1.38–1.41 Å, 2 Sr at 2.57–2.64 Å
N ×2 at 0.5763 0.1254 0.9809; neighbours 3 C at 1.45–1.49 Å, 1 Sr at 2.70 Å
N ×2 at 0.3180 0.8748 0.8661; neighbours 3 C at 1.44–1.51 Å, 1 Sr at 2.62 Å
N ×2 at 0.1534 0.1699 0.0078; neighbours 2 C at 1.40 Å, 2 Sr at 2.55–2.65 Å
N ×2 at 0.2838 0.5028 0.7263; neighbours 3 C at 1.44–1.48 Å, 1 Sr at 2.82 Å
N ×2 at 0.4392 0.1180 0.6753; neighbours 3 C at 1.45–1.47 Å, 2 Sr at 2.78–3.03 Å
N ×2 at 0.8827 0.4050 0.1255; neighbours 3 C at 1.44–1.57 Å, 2 Sr at 2.73–3.00 Å
N ×2 at 0.0804 0.5924 0.9419; neighbours 3 C at 1.46–1.53 Å, 2 Sr at 2.71–3.40 Å
N ×2 at 0.7055 0.4098 0.8222; neighbours 3 C at 1.45–1.49 Å, 1 Sr at 2.71 Å
N ×2 at 0.4984 0.5416 0.0217; neighbours 3 C at 1.43 Å, 1 Sr at 3.24 Å
Volume 127.2 Å³ per formula unit, formation energy 0.319 eV/atom